Relaxed crystal structures (calculated, ±5 kJ/mol per atom)

RuRhAl2
Space group Fm-3m (No. 225), 16 atoms in the conventional cell
Cell: a = 5.936 Å
Al ×8 at 0.2500 0.7500 0.2500
Ru ×4 at 0.0000 0.0000 0.0000
Rh ×4 at 0.5000 0.5000 0.5000
Volume 52.3 Å³ per formula unit, formation energy -358 kJ/mol

Ni3P4O14
Space group P2_1/c (No. 14), 42 atoms in the conventional cell
Cell: a = 6.883 Å, b = 7.771 Å, c = 9.163 Å, β = 110.37 °
Ni ×4 at 0.8128 0.6250 0.9776
Ni ×2 at 0.0000 0.5000 0.5000
P ×4 at 0.1092 0.7195 0.8009
P ×4 at 0.4060 0.0477 0.2967
O ×4 at 0.7195 0.6246 0.3593
O ×4 at 0.9864 0.7205 0.6243
O ×4 at 0.9770 0.0848 0.6123
O ×4 at 0.8529 0.3875 0.6202
O ×4 at 0.3199 0.8595 0.3015
O ×4 at 0.3828 0.1512 0.4315
O ×4 at 0.3651 0.5185 0.1770
Volume 229.7 Å³ per formula unit, formation energy -3994 kJ/mol

PtN3S4Cl
Space group Pnma (No. 62), 36 atoms in the conventional cell
Cell: a = 10.700 Å, b = 12.963 Å, c = 5.060 Å
Pt ×4 at 0.1746 0.7500 0.0051
S ×8 at 0.1710 0.9227 0.9850
S ×8 at 0.9969 0.1386 0.4143
N ×8 at 0.5732 0.5537 0.7540
N ×4 at 0.9494 0.2500 0.2833
Cl ×4 at 0.3192 0.7500 0.3441
Volume 175.5 Å³ per formula unit, formation energy 245 kJ/mol

La2SeO2
Space group P-3m1 (No. 164), 5 atoms in the conventional cell
Cell: a = 4.067 Å, c = 7.127 Å
La ×2 at 0.6667 0.3333 0.7126
Se ×1 at 0.0000 0.0000 0.0000
O ×2 at 0.6667 0.3333 0.3751
Volume 102.1 Å³ per formula unit, formation energy -1643 kJ/mol

Zn2GaSe4
Space group I-42m (No. 121), 14 atoms in the conventional cell
Cell: a = 5.505 Å, c = 10.681 Å
Zn ×4 at 0.5000 0.0000 0.7500
Ga ×2 at 0.0000 0.0000 0.0000
Se ×8 at 0.7678 0.7678 0.6136
Volume 161.8 Å³ per formula unit, formation energy -424 kJ/mol

BaMgNi3V2H2O10
Space group P1 (No. 1), 19 atoms in the conventional cell
Cell: a = 5.857 Å, b = 5.878 Å, c = 7.412 Å, α = 89.79 °, β = 75.33 °, γ = 61.47 °
Ba ×1 at 0.8130 0.1073 0.5503
Mg ×1 at 0.4228 0.5795 0.3411
V ×1 at 0.9331 0.5320 0.2407
V ×1 at 0.1078 0.4598 0.7580
Ni ×1 at 0.0141 0.9999 0.0038
Ni ×1 at 0.5189 0.9954 0.9924
Ni ×1 at 0.5284 0.4964 0.9791
H ×1 at 0.5101 0.1602 0.2608
H ×1 at 0.4752 0.7604 0.7146
O ×1 at 0.1155 0.1928 0.1791
O ×1 at 0.1108 0.7162 0.2184
O ×1 at 0.9144 0.8091 0.8344
O ×1 at 0.9197 0.2867 0.8281
O ×1 at 0.6340 0.6884 0.1436
O ×1 at 0.3929 0.3108 0.8565
O ×1 at 0.2832 0.3955 0.5193
O ×1 at 0.6882 0.5855 0.4691
O ×1 at 0.6199 0.2119 0.1679
O ×1 at 0.4022 0.8058 0.8511
Volume 214.8 Å³ per formula unit, formation energy -3568 kJ/mol

Ba2CuFe2F14
Space group Cc (No. 9), 76 atoms in the conventional cell
Cell: a = 13.683 Å, b = 5.302 Å, c = 14.653 Å, β = 93.00 °
Ba ×4 at 0.8046 0.9888 0.8794
Ba ×4 at 0.6839 0.5741 0.1224
Fe ×4 at 0.8795 0.9585 0.6284
Fe ×4 at 0.6186 0.4928 0.3678
Cu ×4 at 0.5019 0.9796 0.4984
F ×4 at 0.5011 0.4798 0.1598
F ×4 at 0.8751 0.7785 0.0504
F ×4 at 0.6274 0.7945 0.9520
F ×4 at 0.7430 0.4424 0.9332
F ×4 at 0.9387 0.5704 0.8947
F ×4 at 0.5607 0.0217 0.6058
F ×4 at 0.9876 0.9409 0.3428
F ×4 at 0.8227 0.1678 0.7150
F ×4 at 0.7591 0.1085 0.0797
F ×4 at 0.8738 0.6887 0.6946
F ×4 at 0.6413 0.7785 0.2972
F ×4 at 0.6815 0.3042 0.2771
F ×4 at 0.5718 0.6986 0.4840
F ×4 at 0.9271 0.7522 0.5171
Volume 265.4 Å³ per formula unit, formation energy -4954 kJ/mol

Dy2Sb2O7
Space group P3_1 (No. 144), 66 atoms in the conventional cell
Cell: a = 7.453 Å, c = 18.369 Å
Dy ×3 at 0.3262 0.4738 0.6670
Dy ×3 at 0.3935 0.5435 0.1687
Dy ×3 at 0.5118 0.3524 0.0054
Dy ×3 at 0.8371 0.9711 0.6534
Sb ×3 at 0.3746 0.0285 0.1664
Sb ×3 at 0.3660 0.9686 0.6823
Sb ×3 at 0.4700 0.3368 0.5013
Sb ×3 at 0.8647 0.0228 0.1612
O ×3 at 0.3252 0.5158 0.2853
O ×3 at 0.3082 0.4307 0.7949
O ×3 at 0.4128 0.3471 0.3956
O ×3 at 0.3775 0.0629 0.8066
O ×3 at 0.6823 0.6800 0.9758
O ×3 at 0.5469 0.3771 0.6042
O ×3 at 0.5755 0.3842 0.1320
O ×3 at 0.4993 0.8132 0.3855
O ×3 at 0.5466 0.8340 0.8565
O ×3 at 0.8109 0.0517 0.2635
O ×3 at 0.9493 0.2103 0.8551
O ×3 at 0.6806 0.6681 0.7250
O ×3 at 0.9224 0.0255 0.0588
O ×3 at 0.8575 0.0215 0.5221
Volume 147.3 Å³ per formula unit, formation energy -2825 kJ/mol